## Relaxed crystal structures (computed, ±0.7 kcal/mol per atom)

### Ca2SiO4
Space group I4/mmm (No. 139), 14 atoms in the conventional cell
Cell: a = 3.552 Å, c = 11.619 Å
Ca ×4 at 0.5000 0.5000 0.1460
Si ×2 at 0.0000 0.0000 0.0000
O ×4 at 0.5000 0.0000 0.0000
O ×4 at 0.5000 0.5000 0.3446
Volume 73.3 Å³ per formula unit, formation energy −531 kcal/mol

### Ca3Si2O10
Space group Cc (No. 9), 60 atoms in the conventional cell
Cell: a = 15.402 Å, b = 5.503 Å, c = 11.691 Å, β = 122.46 °
Ca ×4 at 0.1441 0.2458 0.2044
Ca ×4 at 0.3558 0.7698 0.3009
Ca ×4 at 0.2264 0.7982 0.4728
Si ×4 at 0.3561 0.3105 0.4770
Si ×4 at 0.1304 0.2371 0.5091
O ×4 at 0.8728 0.1322 0.1246
O ×4 at 0.1154 0.1387 0.3706
O ×4 at 0.0192 0.2575 0.5040
O ×4 at 0.4767 0.3588 0.5293
O ×4 at 0.2081 0.9546 0.1262
O ×4 at 0.1647 0.4837 0.0511
O ×4 at 0.2771 0.5093 0.3676
O ×4 at 0.3177 0.0446 0.4158
O ×4 at 0.0168 0.6590 0.2436
O ×4 at 0.9402 0.6548 0.2470
Volume 209.0 Å³ per formula unit, formation energy −855 kcal/mol

### Ca6Si2O13
Space group P-3 (No. 147), 42 atoms in the conventional cell
Cell: a = 10.097 Å, c = 7.509 Å
Ca ×6 at 0.6667 0.6203 0.6225
Ca ×6 at 0.3406 0.3922 0.8718
Si ×2 at 0.3333 0.6667 0.6558
Si ×2 at 0.3333 0.6667 0.0957
O ×6 at 0.4065 0.5603 0.1462
O ×6 at 0.5937 0.4394 0.3948
O ×6 at 0.2373 0.9139 0.8812
O ×6 at 0.2265 0.9250 0.3686
O ×2 at 0.3333 0.6667 0.8758
Volume 331.5 Å³ per formula unit, formation energy −1253 kcal/mol

### Ca8Si5O18
Space group Pbcn (No. 60), 124 atoms in the conventional cell
Cell: a = 5.069 Å, b = 11.375 Å, c = 28.549 Å
Ca ×8 at 0.4966 0.7826 0.9421
Ca ×4 at 0.0000 0.0000 0.0000
Ca ×8 at 0.9938 0.0111 0.8776
Ca ×8 at 0.5034 0.2164 0.8303
Ca ×4 at 0.0000 0.9838 0.7500
Si ×8 at 0.5716 0.0956 0.9422
Si ×8 at 0.4407 0.9057 0.8267
Si ×4 at 0.5000 0.7373 0.7500
O ×8 at 0.7044 0.9633 0.9401
O ×8 at 0.7034 0.1645 0.8976
O ×8 at 0.7016 0.1584 0.9885
O ×8 at 0.2514 0.0951 0.9406
O ×8 at 0.3000 0.8441 0.8716
O ×8 at 0.3082 0.0334 0.8198
O ×8 at 0.3102 0.8277 0.7812
O ×8 at 0.7568 0.9008 0.8231
O ×8 at 0.6750 0.6565 0.7830
Volume 411.5 Å³ per formula unit, formation energy −2459 kcal/mol

### Ca2SiO6
Space group P1 (No. 1), 36 atoms in the conventional cell
Cell: a = 5.404 Å, b = 8.818 Å, c = 10.989 Å, α = 90.48 °, β = 95.18 °, γ = 90.51 °
Ca ×1 at 0.8015 0.8562 0.0520
Ca ×1 at 0.2875 0.1647 0.9348
Ca ×1 at 0.3249 0.8235 0.4319
Ca ×1 at 0.6896 0.1566 0.5643
Ca ×1 at 0.2425 0.4980 0.1266
Ca ×1 at 0.7520 0.5088 0.8953
Ca ×1 at 0.7489 0.4960 0.3976
Ca ×1 at 0.2511 0.4882 0.6097
Si ×1 at 0.2002 0.2420 0.4134
Si ×1 at 0.8017 0.7402 0.5875
Si ×1 at 0.7660 0.2602 0.0835
Si ×1 at 0.2264 0.7577 0.9113
O ×1 at 0.9527 0.6257 0.2462
O ×1 at 0.9539 0.3654 0.7448
O ×1 at 0.5088 0.6611 0.2590
O ×1 at 0.5240 0.3505 0.7460
O ×1 at 0.6664 0.0920 0.0595
O ×1 at 0.1444 0.9283 0.9335
O ×1 at 0.2657 0.0693 0.4327
O ×1 at 0.7244 0.9104 0.5628
O ×1 at 0.1172 0.2962 0.2640
O ×1 at 0.8867 0.6925 0.7375
O ×1 at 0.8439 0.2997 0.2376
O ×1 at 0.1606 0.6961 0.7617
O ×1 at 0.5401 0.3729 0.0413
O ×1 at 0.5125 0.7148 0.9365
O ×1 at 0.0025 0.3162 0.0171
O ×1 at 0.0526 0.6539 0.9904
O ×1 at 0.9620 0.7764 0.2541
O ×1 at 0.9561 0.2159 0.7547
O ×1 at 0.5739 0.8071 0.2463
O ×1 at 0.5492 0.2003 0.7629
O ×1 at 0.0217 0.6743 0.5124
O ×1 at 0.9849 0.3092 0.4898
O ×1 at 0.4437 0.3441 0.4510
O ×1 at 0.5598 0.6355 0.5501
Volume 130.4 Å³ per formula unit, formation energy −522 kcal/mol

### Ca6Si6O19
Space group P2/c (No. 13), 62 atoms in the conventional cell
Cell: a = 6.915 Å, b = 7.335 Å, c = 17.164 Å, β = 90.61 °
Ca ×2 at 0.0000 0.6207 0.2500
Ca ×2 at 0.0000 0.1260 0.2500
Ca ×4 at 0.8402 0.8760 0.4349
Ca ×4 at 0.8167 0.3734 0.4422
Si ×4 at 0.7249 0.8334 0.1061
Si ×4 at 0.7336 0.4092 0.1056
Si ×4 at 0.5587 0.1246 0.3405
O ×2 at 0.5000 0.1334 0.2500
O ×4 at 0.6590 0.6203 0.0952
O ×4 at 0.8664 0.3770 0.1802
O ×4 at 0.8750 0.8665 0.1759
O ×4 at 0.5167 0.9380 0.1185
O ×4 at 0.5269 0.2961 0.1101
O ×4 at 0.8460 0.3628 0.0260
O ×4 at 0.8236 0.8885 0.0247
O ×4 at 0.7861 0.1288 0.3534
O ×4 at 0.7950 0.6182 0.3568
Volume 435.3 Å³ per formula unit, formation energy −2284 kcal/mol

### Ca6Si6O19
Space group Cc (No. 9), 124 atoms in the conventional cell
Cell: a = 13.947 Å, b = 7.343 Å, c = 16.535 Å, β = 90.25 °
Ca ×4 at 0.2446 0.1255 0.7482
Ca ×4 at 0.2605 0.3755 0.2509
Ca ×4 at 0.3365 0.8756 0.5715
Ca ×4 at 0.1611 0.6256 0.4286
Ca ×4 at 0.3422 0.3718 0.5699
Ca ×4 at 0.1608 0.1230 0.4267
Si ×4 at 0.1251 0.3402 0.6064
Si ×4 at 0.3808 0.1599 0.3958
Si ×4 at 0.1223 0.9115 0.6077
Si ×4 at 0.3811 0.5893 0.3966
Si ×4 at 0.4835 0.1254 0.6794
Si ×4 at 0.0202 0.3742 0.3221
O ×4 at 0.4278 0.6206 0.7249
O ×4 at 0.0965 0.1265 0.6154
O ×4 at 0.4114 0.3745 0.3966
O ×4 at 0.2073 0.8635 0.6698
O ×4 at 0.2967 0.6336 0.3335
O ×4 at 0.2119 0.3856 0.6670
O ×4 at 0.2963 0.1169 0.3328
O ×4 at 0.0269 0.4499 0.6301
O ×4 at 0.4802 0.0525 0.3723
O ×4 at 0.0221 0.8053 0.6296
O ×4 at 0.4809 0.6961 0.3731
O ×4 at 0.1599 0.8721 0.5177
O ×4 at 0.3425 0.6318 0.4863
O ×4 at 0.1610 0.3763 0.5154
O ×4 at 0.3420 0.1160 0.4853
O ×4 at 0.3709 0.1224 0.6613
O ×4 at 0.1331 0.3749 0.3379
O ×4 at 0.3859 0.6245 0.6523
O ×4 at 0.1294 0.8731 0.3450
Volume 423.3 Å³ per formula unit, formation energy −2168 kcal/mol

### Ca3SiO5
Space group R3m (No. 160), 81 atoms in the conventional cell
Cell: a = 7.087 Å, c = 25.613 Å
Ca ×9 at 0.1729 0.3458 0.3311
Ca ×9 at 0.1738 0.8262 0.1088
Ca ×9 at 0.0315 0.5158 0.2281
Si ×3 at 0.0000 0.0000 0.2211
Si ×3 at 0.6667 0.3333 0.1189
Si ×3 at 0.0000 0.0000 0.0014
O ×3 at 0.6667 0.3333 0.1837
O ×9 at 0.5416 0.0833 0.3147
O ×3 at 0.3333 0.6667 0.0380
O ×9 at 0.9161 0.4581 0.0964
O ×3 at 0.3333 0.6667 0.1659
O ×3 at 0.3333 0.6667 0.2851
O ×9 at 0.1248 0.8752 0.2417
O ×3 at 0.0000 0.0000 0.0642
O ×3 at 0.0000 0.0000 0.1580
Volume 123.8 Å³ per formula unit, formation energy −694 kcal/mol